Crystal structure (computed, machine-learned potential, ±0.03 eV/atom)

### Na2Al3TaP4S2O24
Space group P1 (No. 1), 108 atoms in the conventional cell
Cell: a = 8.321 Å, b = 8.323 Å, c = 21.541 Å, α = 90.07 °, β = 90.13 °, γ = 119.95 °
Na: neighbours 6 O at 2.24–2.64 Å
Ta: neighbours 6 O at 1.90–2.03 Å
Al: neighbours 6 O at 1.78–2.06 Å
P: neighbours 4 O at 1.49–1.59 Å
S: neighbours 4 O at 1.44–1.52 Å
O: neighbours 0 to 1 S at 1.44–1.52 Å, 0 to 1 Al at 1.78–2.06 Å, 0 to 1 P at 1.49–1.59 Å, 0 to 1 Ta at 1.90–2.03 Å, 0 to 1 Na at 2.24–2.64 Å
Volume 430.9 Å³ per formula unit, formation energy -2.623 eV/atom

---

Crystal structures (±0.7 kcal/mol per atom)

Na5Y2Al2P5SO24
Space group P1 (No. 1), 117 atoms in the conventional cell
Cell: a = 8.596 Å, b = 8.607 Å, c = 22.130 Å, α = 89.82 °, β = 89.78 °, γ = 61.21 °
Na: neighbours 5 to 9 O at 2.16–3.04 Å
Y: neighbours 6 to 7 O at 2.13–3.19 Å
Al: neighbours 5 to 6 O at 1.80–2.26 Å
P: neighbours 4 O at 1.51–1.56 Å
S: neighbours 4 O at 1.44–1.50 Å
O: neighbours 0 to 1 S at 1.44–1.50 Å, 0 to 1 Al at 1.80–2.26 Å, 0 to 1 P at 1.51–1.56 Å, 0 to 3 Na at 2.16–3.04 Å, 0 to 2 Y at 2.13–3.19 Å
Volume 478.2 Å³ per formula unit, formation energy -2531 kcal/mol

Na2YAlP2SO12
Space group P1 (No. 1), 114 atoms in the conventional cell
Cell: a = 8.555 Å, b = 8.590 Å, c = 22.064 Å, α = 91.50 °, β = 90.81 °, γ = 119.16 °
Na: neighbours 5 to 9 O at 2.22–3.03 Å
Y: neighbours 6 to 7 O at 2.13–2.84 Å
Al: neighbours 5 to 6 O at 1.76–2.15 Å
P: neighbours 4 O at 1.50–1.57 Å
S: neighbours 4 O at 1.44–1.51 Å
O: neighbours 0 to 1 S at 1.44–1.51 Å, 0 to 1 Al at 1.76–2.15 Å, 0 to 1 P at 1.50–1.57 Å, 0 to 2 Na at 2.22–3.03 Å, 0 to 2 Y at 2.13–2.84 Å
Volume 235.8 Å³ per formula unit, formation energy -1197 kcal/mol

Na7Zn2Al2P5SO24
Space group P1 (No. 1), 123 atoms in the conventional cell
Cell: a = 8.686 Å, b = 8.692 Å, c = 21.084 Å, α = 90.09 °, β = 90.22 °, γ = 119.98 °
Na: neighbours 6 to 8 O at 2.29–3.05 Å
Al: neighbours 6 O at 1.77–2.18 Å
Zn: neighbours 5 to 6 O at 1.98–2.34 Å
P: neighbours 4 O at 1.51–1.57 Å
S: neighbours 4 O at 1.46–1.49 Å
O: neighbours 0 to 1 S at 1.46–1.49 Å, 0 to 1 Al at 1.77–2.18 Å, 1 to 3 Na at 2.29–3.05 Å, 0 to 1 P at 1.51–1.57 Å, 0 to 1 Zn at 1.98–2.34 Å
Volume 459.6 Å³ per formula unit, formation energy -2398 kcal/mol